# Relaxed crystal structures (calculated, ±0.05 eV/atom)

### Li2AgSn2
Space group I4_1/amd (No. 141), 20 atoms in the conventional cell, origin choice 2
Cell: a = 4.511 Å, c = 20.012 Å
Li ×8 at 0.5000 0.7500 0.6999
Ag ×4 at 0.0000 0.7500 0.6250
Sn ×8 at 0.0000 0.2500 0.7037
Volume 101.8 Å³ per formula unit, formation energy -0.322 eV/atom

### MgLuCd2
Space group Fm-3m (No. 225), 16 atoms in the conventional cell
Cell: a = 7.036 Å
Lu ×4 at 0.0000 0.0000 0.0000
Mg ×4 at 0.5000 0.5000 0.5000
Cd ×8 at 0.2500 0.2500 0.2500
Volume 87.1 Å³ per formula unit, formation energy -0.264 eV/atom
Same arrangement of atoms: HfZrRu2, LiRhGa2, MnFe2Ge, Ni2CuZn

### Ba3H3B7Ge2O20
Space group Cc (No. 9), 140 atoms in the conventional cell
Cell: a = 14.753 Å, b = 8.502 Å, c = 13.445 Å, β = 114.68 °
Ba ×4 at 0.4974 0.5864 0.9996
Ba ×4 at 0.7833 0.4415 0.0573
Ba ×4 at 0.1916 0.4170 0.9446
Ge ×4 at 0.8553 0.1039 0.2418
Ge ×4 at 0.1244 0.8969 0.2537
B ×4 at 0.6456 0.1564 0.1213
B ×4 at 0.3352 0.1588 0.8746
B ×4 at 0.9889 0.5090 0.0004
B ×4 at 0.0511 0.8060 0.7783
B ×4 at 0.9312 0.8045 0.2206
B ×4 at 0.9042 0.5591 0.3050
B ×4 at 0.0776 0.5584 0.6950
H ×4 at 0.9139 0.7709 0.0665
H ×4 at 0.0677 0.7680 0.9314
H ×4 at 0.6995 0.7037 0.1379
O ×4 at 0.7471 0.1389 0.1222
O ×4 at 0.8789 0.9039 0.2713
O ×4 at 0.8958 0.6426 0.2153
O ×4 at 0.0388 0.8079 0.2931
O ×4 at 0.9080 0.8608 0.1091
O ×4 at 0.0907 0.6446 0.7857
O ×4 at 0.9432 0.1937 0.2071
O ×4 at 0.3441 0.0704 0.7855
O ×4 at 0.3497 0.3295 0.8621
O ×4 at 0.9689 0.3986 0.9082
O ×4 at 0.0753 0.8591 0.8910
O ×4 at 0.1005 0.0952 0.2263
O ×4 at 0.1409 0.4331 0.7122
O ×4 at 0.0057 0.5942 0.5944
O ×4 at 0.2340 0.1360 0.8707
O ×4 at 0.6290 0.3265 0.1336
O ×4 at 0.5773 0.0992 0.0158
O ×4 at 0.4024 0.1053 0.9816
O ×4 at 0.6770 0.6840 0.0605
O ×4 at 0.2859 0.7170 0.8610
Volume 383.1 Å³ per formula unit, formation energy -2.467 eV/atom

### Sm2Zr8O19
Space group P-4m2 (No. 115), 29 atoms in the conventional cell
Cell: a = 3.611 Å, c = 26.070 Å
Sm ×2 at 0.0000 0.5000 0.4395
Zr ×2 at 0.0000 0.5000 0.6596
Zr ×2 at 0.5000 0.0000 0.7571
Zr ×2 at 0.0000 0.5000 0.8545
Zr ×2 at 0.5000 0.0000 0.9516
O ×2 at 0.0000 0.0000 0.9003
O ×1 at 0.5000 0.5000 0.0000
O ×2 at 0.5000 0.5000 0.1896
O ×2 at 0.0000 0.0000 0.2978
O ×2 at 0.5000 0.5000 0.3829
O ×1 at 0.5000 0.5000 0.5000
O ×2 at 0.0000 0.0000 0.6044
O ×2 at 0.5000 0.5000 0.7142
O ×2 at 0.0000 0.0000 0.8009
O ×2 at 0.5000 0.5000 0.9056
O ×1 at 0.0000 0.0000 0.0000
Volume 339.9 Å³ per formula unit, formation energy -3.718 eV/atom
Same arrangement of atoms: Dy2Zr8O19, Tb2Zr8O19

### TaNbW
Space group Fmm2 (No. 42), 12 atoms in the conventional cell
Cell: a = 3.230 Å, b = 4.623 Å, c = 13.713 Å
Ta ×4 at 0.0000 0.0000 0.3298
Nb ×4 at 0.0000 0.0000 0.0032
W ×4 at 0.5000 0.0000 0.1670
Volume 51.2 Å³ per formula unit, formation energy -0.023 eV/atom

### GdMo2Co10
Space group Immm (No. 71), 26 atoms in the conventional cell
Cell: a = 4.674 Å, b = 8.425 Å, c = 8.448 Å
Gd ×2 at 0.0000 0.5000 0.0000
Co ×4 at 0.5000 0.5000 0.7871
Co ×4 at 0.0000 0.2226 0.5000
Co ×8 at 0.2500 0.2500 0.7500
Co ×4 at 0.0000 0.5000 0.3595
Mo ×4 at 0.5000 0.6402 0.5000
Volume 166.3 Å³ per formula unit, formation energy -0.020 eV/atom

### Tm5Tl3
Space group P6_3/mcm (No. 193), 16 atoms in the conventional cell
Cell: a = 8.855 Å, c = 6.468 Å
Tm ×4 at 0.6667 0.3333 0.0000
Tm ×6 at 0.7609 0.7609 0.7500
Tl ×6 at 0.3989 0.3989 0.7500
Volume 219.6 Å³ per formula unit, formation energy -0.466 eV/atom
Same arrangement of atoms: Nb5Si3, Sr5Sb3, Y5Sb3, Er5Ga3

### NaBeHSi3O8
Space group Pnma (No. 62), 112 atoms in the conventional cell
Cell: a = 12.707 Å, b = 13.527 Å, c = 7.314 Å
Na ×8 at 0.1007 0.0705 0.0022
Be ×8 at 0.5082 0.4993 0.1570
Si ×8 at 0.8407 0.8630 0.4763
Si ×8 at 0.8282 0.3629 0.6849
Si ×8 at 0.6551 0.8650 0.7586
H ×4 at 0.5092 0.2500 0.6254
H ×4 at 0.0009 0.2500 0.0802
O ×8 at 0.5905 0.5613 0.2694
O ×8 at 0.7116 0.3757 0.7753
O ×4 at 0.3784 0.2500 0.2754
O ×4 at 0.6222 0.2500 0.0027
O ×8 at 0.6964 0.8775 0.9679
O ×4 at 0.1315 0.7500 0.2788
O ×8 at 0.2568 0.8903 0.8664
O ×8 at 0.4403 0.9335 0.0103
O ×8 at 0.0603 0.5642 0.7938
O ×4 at 0.0530 0.2500 0.9830
Volume 157.2 Å³ per formula unit, formation energy -2.882 eV/atom